Relaxed crystal structures (calculated, ±0.05 eV per atom)

WN2
Space group Ima2 (No. 46), 12 atoms in the conventional cell
Cell: a = 6.018 Å, b = 8.507 Å, c = 6.017 Å
W ×4 at 0.2500 0.3750 0.1250
N ×4 at 0.2500 0.2517 0.8733
N ×4 at 0.5000 0.5000 0.1267
Volume 77.0 Å³ per formula unit, formation energy 0.41 eV per formula unit

HoInO3
Space group P6_3cm (No. 185), 30 atoms in the conventional cell
Cell: a = 6.248 Å, c = 12.197 Å
Ho ×4 at 0.6667 0.3333 0.7304
Ho ×2 at 0.0000 0.0000 0.7668
In ×6 at 0.6666 0.6666 0.9962
O ×6 at 0.6947 0.6947 0.1676
O ×6 at 0.6373 0.6373 0.8265
O ×4 at 0.6667 0.3333 0.5245
O ×2 at 0.0000 0.0000 0.9641
Volume 68.7 Å³ per formula unit, formation energy −14.64 eV per formula unit
Same arrangement of atoms: DyYO3, TmGaO3, YInO3, TmMnO3

SrAl4Si2N8O
Space group Imm2 (No. 44), 32 atoms in the conventional cell
Cell: a = 8.289 Å, b = 10.253 Å, c = 5.177 Å
Sr ×2 at 0.5000 0.0000 0.1925
Al ×8 at 0.8081 0.8336 0.5840
Si ×4 at 0.5000 0.6551 0.5894
N ×8 at 0.3370 0.2822 0.4274
N ×4 at 0.2757 0.0000 0.5329
N ×4 at 0.5000 0.6885 0.9105
O ×2 at 0.0000 0.0000 0.0264
Volume 220.0 Å³ per formula unit, formation energy −15.68 eV per formula unit

Ag32As3Te20
Space group P1 (No. 1), 55 atoms in the conventional cell
Cell: a = 9.569 Å, b = 11.822 Å, c = 12.843 Å, α = 63.69 °, β = 83.05 °, γ = 87.32 °
Ag ×1 at 0.7095 0.8507 0.0359
Ag ×1 at 0.1086 0.0026 0.1657
Ag ×1 at 0.9468 0.2964 0.7974
Ag ×1 at 0.9933 0.5245 0.8612
Ag ×1 at 0.0158 0.8600 0.0537
Ag ×1 at 0.9018 0.0286 0.8497
Ag ×1 at 0.5385 0.8324 0.4926
Ag ×1 at 0.5189 0.3825 0.7246
Ag ×1 at 0.2634 0.8718 0.8843
Ag ×1 at 0.4055 0.0468 0.2003
Ag ×1 at 0.4247 0.7250 0.0864
Ag ×1 at 0.4993 0.1690 0.6475
Ag ×1 at 0.5087 0.0929 0.4630
Ag ×1 at 0.5137 0.3514 0.4081
Ag ×1 at 0.5126 0.4700 0.1588
Ag ×1 at 0.5021 0.6303 0.7256
Ag ×1 at 0.3600 0.5975 0.9454
Ag ×1 at 0.6467 0.5997 0.5229
Ag ×1 at 0.2100 0.5170 0.1733
Ag ×1 at 0.3306 0.2558 0.2949
Ag ×1 at 0.2499 0.2287 0.5229
Ag ×1 at 0.2745 0.4538 0.8276
Ag ×1 at 0.3312 0.5874 0.5881
Ag ×1 at 0.2144 0.7192 0.7400
Ag ×1 at 0.7644 0.5081 0.7363
Ag ×1 at 0.7508 0.7679 0.6866
Ag ×1 at 0.8381 0.8334 0.4475
Ag ×1 at 0.7801 0.4497 0.2695
Ag ×1 at 0.7577 0.2138 0.4788
Ag ×1 at 0.6695 0.2454 0.2557
Ag ×1 at 0.1330 0.1081 0.9175
Ag ×1 at 0.8507 0.0683 0.0495
Te ×1 at 0.0379 0.3418 0.3603
Te ×1 at 0.0035 0.6632 0.6259
Te ×1 at 0.6753 0.0098 0.2675
Te ×1 at 0.6054 0.1082 0.8609
Te ×1 at 0.3698 0.9772 0.0184
Te ×1 at 0.4754 0.8952 0.6868
Te ×1 at 0.7036 0.6703 0.2764
Te ×1 at 0.3657 0.3108 0.0611
Te ×1 at 0.2945 0.8130 0.3897
Te ×1 at 0.2452 0.3010 0.6995
Te ×1 at 0.0749 0.6693 0.9843
Te ×1 at 0.1319 0.9810 0.6529
Te ×1 at 0.3624 0.5692 0.3244
Te ×1 at 0.0786 0.2918 0.0289
Te ×1 at 0.8438 0.9980 0.6595
Te ×1 at 0.9771 0.7249 0.3031
Te ×1 at 0.7093 0.3152 0.9630
Te ×1 at 0.9948 0.0623 0.3428
Te ×1 at 0.8084 0.3739 0.5906
Te ×1 at 0.6428 0.6698 0.9399
As ×1 at 0.2316 0.0128 0.4323
As ×1 at 0.0524 0.4937 0.4621
As ×1 at 0.7905 0.4592 0.0580
Volume 1292.9 Å³ per formula unit, formation energy 1.40 eV per formula unit

BaBiClO2
Space group I4mm (No. 107), 10 atoms in the conventional cell
Cell: a = 3.992 Å, c = 13.140 Å
Ba ×2 at 0.5000 0.5000 0.3657
Bi ×2 at 0.0000 0.0000 0.1678
Cl ×2 at 0.0000 0.0000 0.4862
O ×4 at 0.0000 0.5000 0.2402
Volume 104.7 Å³ per formula unit, formation energy −10.63 eV per formula unit
Same arrangement of atoms: BaBiBrO2, PbSbBrO2

CeNi2Si2
Space group I4/mmm (No. 139), 10 atoms in the conventional cell
Cell: a = 4.029 Å, c = 9.538 Å
Ce ×2 at 0.5000 0.5000 0.5000
Si ×4 at 0.0000 0.0000 0.6287
Ni ×4 at 0.0000 0.5000 0.7500
Volume 77.4 Å³ per formula unit, formation energy −4.26 eV per formula unit
Same arrangement of atoms: SmNi2P2, TbCu2Si2, DyRu2P2, EuPd2Si2


Relaxed crystal structures (±0.03 eV per atom)

### PdC4Sb4O4F22
Space group P2_1/c (No. 14), 140 atoms in the conventional cell
Cell: a = 12.514 Å, b = 9.625 Å, c = 17.780 Å, β = 103.30 °
Sb ×4; neighbours 6 F at 1.84–2.04 Å
Sb ×4; neighbours 6 F at 1.86–2.02 Å
Sb ×4; neighbours 6 F at 1.84–2.01 Å
Sb ×4; neighbours 6 F at 1.85–2.03 Å
Pd ×4; neighbours 4 C at 1.99–2.00 Å
C ×4; neighbours 1 O at 1.11 Å, 1 Pd at 2.00 Å
C ×4; neighbours 1 O at 1.11 Å, 1 Pd at 1.99 Å
C ×4; neighbours 1 O at 1.11 Å, 1 Pd at 1.99 Å
C ×4; neighbours 1 O at 1.11 Å, 1 Pd at 2.00 Å
O ×4; neighbours 1 C at 1.11 Å
O ×4; neighbours 1 C at 1.11 Å
O ×4; neighbours 1 C at 1.11 Å
O ×4; neighbours 1 C at 1.11 Å
F ×4; neighbours 1 Sb at 1.85 Å
F ×4; neighbours 1 Sb at 1.88 Å
F ×4; neighbours 1 Sb at 1.88 Å
F ×4; neighbours 1 Sb at 1.87 Å
F ×4; neighbours 1 Sb at 1.86 Å
F ×4; neighbours 1 Sb at 1.86 Å
F ×4; neighbours 1 Sb at 1.85 Å
F ×4; neighbours 1 Sb at 1.85 Å
F ×4; neighbours 2 Sb at 2.02 Å
F ×4; neighbours 1 Sb at 1.85 Å
F ×4; neighbours 1 Sb at 1.84 Å
F ×4; neighbours 1 Sb at 1.87 Å
F ×4; neighbours 1 Sb at 1.86 Å
F ×4; neighbours 1 Sb at 1.88 Å
F ×4; neighbours 1 Sb at 1.86 Å
F ×4; neighbours 1 Sb at 1.87 Å
F ×4; neighbours 2 Sb at 2.01–2.04 Å
F ×4; neighbours 1 Sb at 1.87 Å
F ×4; neighbours 1 Sb at 1.85 Å
F ×4; neighbours 1 Sb at 1.88 Å
F ×4; neighbours 1 Sb at 1.84 Å
F ×4; neighbours 1 Sb at 1.86 Å
Volume 521.1 Å³ per formula unit, formation energy -68.77 eV per formula unit

### Na10Sn4Si9Ge4S3O48
Space group P1 (No. 1), 234 atoms in the conventional cell
Cell: a = 8.650 Å, b = 15.001 Å, c = 21.733 Å, α = 90.25 °, β = 90.02 °, γ = 90.41 °
Na: neighbours 6 to 9 O at 2.21–3.05 Å
Si: neighbours 4 O at 1.58–1.67 Å
Sn: neighbours 6 O at 1.91–2.30 Å
Ge: neighbours 5 to 6 O at 1.74–2.18 Å
S: neighbours 4 O at 1.44–1.50 Å
O: neighbours 0 to 1 S at 1.44–1.50 Å, 0 to 1 Ge at 1.74–2.18 Å, 0 to 3 Na at 2.21–3.05 Å, 0 to 1 Sn at 1.91–2.30 Å, 0 to 1 Si at 1.58–1.67 Å
Volume 940.0 Å³ per formula unit, formation energy -181.94 eV per formula unit

### BaCoO2
Space group P4/mmm (No. 123), 4 atoms in the conventional cell
Cell: a = 4.003 Å, c = 3.790 Å
Ba ×1; neighbours 8 O at 2.76 Å
Co ×1; neighbours 4 O at 2.00 Å
O ×2; neighbours 2 Co at 2.00 Å, 4 Ba at 2.76 Å
Volume 60.7 Å³ per formula unit, formation energy -8.02 eV per formula unit